# Relaxed crystal structures (computed, machine-learned potential, ±0.05 eV per atom)

NiO3
Space group P1 (No. 1), 4 atoms in the conventional cell
Cell: a = 2.756 Å, b = 2.757 Å, c = 7.549 Å, α = 99.08 °, β = 94.86 °, γ = 91.59 °
Ni ×1 at 0.4515 0.2514 0.8746; neighbours 4 O at 1.92–1.98 Å
O ×1 at 0.8167 0.0341 0.4568; neighbours 1 O at 1.21 Å
O ×1 at 0.7801 0.9633 0.2942; neighbours 1 O at 1.21 Å
O ×1 at 0.9517 0.7512 0.8744; neighbours 4 Ni at 1.92–1.98 Å
Volume 56.4 Å³ per formula unit, formation energy -1.51 eV per formula unit

---

Mn2Fe4SiGe
Space group R-3m (No. 166), 24 atoms in the conventional cell
Cell: a = 4.006 Å, c = 19.634 Å
Mn ×6 at 0.0000 0.0000 0.2498; neighbours 8 Fe at 2.41–2.50 Å, 3 Si at 2.83 Å, 3 Ge at 2.84 Å
Fe ×6 at 0.6667 0.3333 0.2064; neighbours 4 Mn at 2.41–2.46 Å, 3 Si at 2.44 Å, 1 Ge at 2.49 Å, 6 Fe at 2.79–2.83 Å
Fe ×6 at 0.3333 0.6667 0.0439; neighbours 1 Si at 2.41 Å, 4 Mn at 2.44–2.50 Å, 3 Ge at 2.47 Å, 6 Fe at 2.83–2.88 Å
Si ×3 at 0.3333 0.6667 0.1667; neighbours 8 Fe at 2.41–2.44 Å, 6 Mn at 2.83 Å
Ge ×3 at 0.0000 0.0000 0.0000; neighbours 8 Fe at 2.47–2.49 Å, 6 Mn at 2.84 Å
Volume 90.9 Å³ per formula unit, formation energy -1.36 eV per formula unit
Same arrangement of atoms: Mn2Pd4InSb, Ti4CoNiIn2, Mn2Pd4SnSb, CrNiCu4Sn2

---

Sr3Ga2Cl2O5
Space group P2_12_12_1 (No. 19), 48 atoms in the conventional cell
Cell: a = 9.511 Å, b = 9.517 Å, c = 9.539 Å
Sr ×4 at 0.5815 0.4569 0.7554; neighbours 4 O at 2.46–2.75 Å, 4 Cl at 3.10–3.42 Å
Sr ×4 at 0.9983 0.2752 0.5828; neighbours 4 O at 2.46–2.78 Å, 4 Cl at 3.05–3.46 Å
Sr ×4 at 0.7257 0.0834 0.0136; neighbours 4 O at 2.40–2.66 Å, 4 Cl at 2.97–3.59 Å
Ga ×4 at 0.8967 0.4096 0.8947; neighbours 4 O at 1.81–1.87 Å
Ga ×4 at 0.0956 0.1075 0.9050; neighbours 4 O at 1.81–1.85 Å
Cl ×4 at 0.2867 0.6574 0.7980; neighbours 6 Sr at 2.97–3.46 Å
Cl ×4 at 0.1727 0.7334 0.1842; neighbours 6 Sr at 3.05–3.59 Å
O ×4 at 0.3400 0.0223 0.2783; neighbours 2 Ga at 1.83–1.85 Å, 2 Sr at 2.49–2.78 Å
O ×4 at 0.0115 0.0315 0.4927; neighbours 1 Ga at 1.81 Å, 3 Sr at 2.46–2.51 Å
O ×4 at 0.0313 0.5136 0.4893; neighbours 1 Ga at 1.81 Å, 3 Sr at 2.40–2.49 Å
O ×4 at 0.2345 0.1613 0.0302; neighbours 2 Ga at 1.83–1.85 Å, 2 Sr at 2.47–2.75 Å
O ×4 at 0.5322 0.2214 0.1597; neighbours 2 Ga at 1.84–1.87 Å, 2 Sr at 2.48–2.66 Å
Volume 215.9 Å³ per formula unit, formation energy -33.69 eV per formula unit